# Crystal structures of Er2TeO6 (calculated, ±7 meV/atom)

a) P4_2/mnm, 119.6 Å³ per formula unit, energy above the lowest 75 meV/atom
   Er: 6 O at 2.21–2.27 Å
   Te: 6 O at 1.92 Å
   O: 1 Te at 1.92 Å, 2 Er at 2.21–2.27 Å
b) P2_12_12_1, 115.7 Å³ per formula unit, energy above the lowest 0 meV/atom
   Er: 7 to 8 O at 2.21–3.10 Å
   Te: 6 O at 1.89–1.95 Å
   O: 1 Te at 1.89–1.95 Å, 2 to 3 Er at 2.21–3.10 Å
c) P321, 120.0 Å³ per formula unit, energy above the lowest 11 meV/atom
   Er: 6 to 8 O at 2.18–3.15 Å
   Te: 6 O at 1.91 Å
   O: 1 Te at 1.91 Å, 2 to 3 Er at 2.18–3.15 Å


# Er tellurides (±3 kJ/mol per atom of the compound)

| compound | Te per Er | formation energy per Er (kJ/mol) | formation energy per Te (kJ/mol) |
| --- | --- | --- | --- |
| ErTe | 1.00 | -291 | -291 |
| Er2Te3 | 1.50 | -398 | -265 |
| ErTe3 | 3.00 | -413 | -138 |

2 ErTe + Te -> Er2Te3: -215 ± 18 kJ/mol, or -215 per Te
Er2Te3 + 3 Te → 2 ErTe3: -30 ± 30 kJ/mol, or -10 per Te


# Isostructural QErTl2, Q = La, Nd, Eu, Dy and Ho, Fm-3m (No. 225) (±0.05 eV per atom)

LaErTl2: a 7.656 Å; volume per formula unit 112.2 Å³; Q–Tl distance 3.32 Å; formation energy -2.09 eV per formula unit. NdErTl2: a 7.561 Å; volume per formula unit 108.1 Å³; Q–Tl distance 3.27 Å; formation energy -2.13 eV per formula unit. EuErTl2: a 7.650 Å; volume per formula unit 111.9 Å³; Q–Tl distance 3.31 Å; formation energy -2.01 eV per formula unit. DyErTl2: a 7.471 Å; volume per formula unit 104.2 Å³; Q–Tl distance 3.23 Å; formation energy -2.03 eV per formula unit. HoErTl2: a 7.459 Å; volume per formula unit 103.8 Å³; Q–Tl distance 3.23 Å; formation energy -2.00 eV per formula unit.


# Relaxed crystal structures (±0.05 eV/atom)

LiEr2Tl
Space group Fm-3m (No. 225), 16 atoms in the conventional cell
Cell: a = 7.346 Å
Li ×4 at 0.0000 0.0000 0.0000
Er ×8 at 0.7500 0.2500 0.2500
Tl ×4 at 0.0000 0.5000 0.0000
Volume 99.1 Å³ per formula unit, formation energy -0.268 eV/atom

CuCe5Se8
Space group I-4 (No. 82), 28 atoms in the conventional cell
Cell: a = 8.761 Å, c = 9.017 Å
Ce ×8 at 0.3724 0.7484 0.1181
Ce ×2 at 0.5000 0.5000 0.5000
Cu ×2 at 0.5000 0.0000 0.7500
Se ×8 at 0.0786 0.6801 0.9350
Se ×8 at 0.6909 0.5665 0.2077
Volume 346.0 Å³ per formula unit, formation energy -1.994 eV/atom

MgCu2Fe4O8
Space group C2/m (No. 12), 30 atoms in the conventional cell
Cell: a = 10.349 Å, b = 5.746 Å, c = 6.652 Å, β = 128.54 °
Mg ×2 at 0.0000 0.5000 0.0000
Fe ×4 at 0.7315 0.0000 0.9518
Fe ×2 at 0.0000 0.0000 0.5000
Fe ×2 at 0.0000 0.0000 0.0000
Cu ×4 at 0.2500 0.2500 0.5000
O ×8 at 0.9308 0.2444 0.1524
O ×4 at 0.2435 0.0000 0.6994
O ×4 at 0.2412 0.0000 0.3059
Volume 154.7 Å³ per formula unit, formation energy -1.468 eV/atom


# Relaxed crystal structures (±5 kJ/mol per atom)

LiTl2Er2W4O16
Space group P1 (No. 1), 25 atoms in the conventional cell
Cell: a = 7.358 Å, b = 7.399 Å, c = 7.622 Å, α = 89.45 °, β = 63.07 °, γ = 63.05 °
Li ×1 at 0.2574 0.6455 0.3771; neighbours 4 O at 1.81–2.31 Å
Er ×1 at 0.2417 0.2309 0.7899; neighbours 8 O at 2.23–2.96 Å
Er ×1 at 0.7537 0.7466 0.2289; neighbours 8 O at 2.25–2.97 Å
Tl ×1 at 0.2619 0.8523 0.1208; neighbours 8 O at 2.60–3.06 Å
Tl ×1 at 0.7570 0.2024 0.7995; neighbours 10 O at 2.82–3.13 Å
W ×1 at 0.2880 0.6793 0.7195; neighbours 6 O at 1.83–2.12 Å
W ×1 at 0.7174 0.2967 0.3132; neighbours 6 O at 1.79–2.15 Å
W ×1 at 0.2204 0.2847 0.3201; neighbours 6 O at 1.80–2.13 Å
W ×1 at 0.7897 0.7019 0.6945; neighbours 6 O at 1.81–2.12 Å
O ×1 at 0.0456 0.7605 0.6443; neighbours 1 Li at 1.81 Å, 2 W at 1.95–1.99 Å, 1 Tl at 2.85 Å
O ×1 at 0.9327 0.2367 0.3944; neighbours 2 W at 1.83–2.13 Å, 2 Tl at 2.76–2.82 Å
O ×1 at 0.4397 0.3672 0.2493; neighbours 1 Li at 1.83 Å, 2 W at 1.84–2.15 Å, 1 Tl at 2.99 Å
O ×1 at 0.5644 0.6161 0.7510; neighbours 2 W at 1.91–2.00 Å, 2 Tl at 2.62–2.83 Å
O ×1 at 0.3783 0.0457 0.3764; neighbours 1 W at 1.80 Å, 2 Er at 2.34–2.96 Å, 1 Tl at 3.04 Å
O ×1 at 0.6216 0.9382 0.6394; neighbours 1 W at 1.81 Å, 2 Er at 2.34–2.97 Å, 1 Tl at 3.04 Å
O ×1 at 0.1362 0.5926 0.9355; neighbours 1 W at 1.83 Å, 2 Er at 2.38–2.53 Å, 1 Tl at 3.06 Å
O ×1 at 0.8653 0.3796 0.0888; neighbours 1 W at 1.84 Å, 2 Er at 2.38–2.53 Å, 1 Tl at 3.13 Å
O ×1 at 0.4699 0.3544 0.5872; neighbours 2 W at 1.93–2.12 Å, 1 Er at 2.25 Å, 1 Tl at 3.04 Å
O ×1 at 0.5120 0.6268 0.4219; neighbours 1 Li at 2.00 Å, 2 W at 2.02–2.12 Å, 1 Er at 2.27 Å
O ×1 at 0.0369 0.3984 0.6318; neighbours 2 W at 2.03–2.07 Å, 1 Er at 2.28 Å, 1 Tl at 2.87 Å
O ×1 at 0.9766 0.5839 0.3756; neighbours 2 W at 2.01–2.12 Å, 1 Er at 2.29 Å, 1 Li at 2.31 Å
O ×1 at 0.1856 0.9575 0.8042; neighbours 1 W at 1.84 Å, 1 Er at 2.23 Å, 2 Tl at 2.75–2.86 Å
O ×1 at 0.8056 0.0328 0.2195; neighbours 1 W at 1.79 Å, 1 Er at 2.31 Å, 1 Tl at 2.70 Å
O ×1 at 0.2963 0.1952 0.0641; neighbours 1 W at 1.81 Å, 1 Er at 2.29 Å, 2 Tl at 2.67–3.09 Å
O ×1 at 0.6960 0.7657 0.9615; neighbours 1 W at 1.81 Å, 1 Er at 2.25 Å, 1 Tl at 2.60 Å
Volume 319.7 Å³ per formula unit, formation energy -5884 kJ/mol

NaLuTi2O6
Space group Pmn2_1 (No. 31), 20 atoms in the conventional cell
Cell: a = 7.493 Å, b = 5.452 Å, c = 5.223 Å
Na ×2 at 0.5000 0.7143 0.4952; neighbours 9 O at 2.23–3.03 Å
Lu ×2 at 0.5000 0.1753 0.0180; neighbours 9 O at 2.21–3.13 Å
Ti ×4 at 0.2470 0.2655 0.5134; neighbours 6 O at 1.88–2.08 Å
O ×2 at 0.5000 0.7776 0.9180; neighbours 2 Ti at 1.93 Å, 1 Lu at 2.23 Å, 2 Na at 2.23–3.03 Å
O ×2 at 0.5000 0.2783 0.6083; neighbours 2 Ti at 1.96 Å, 2 Lu at 2.21–3.13 Å, 1 Na at 2.45 Å
O ×4 at 0.3055 0.4402 0.1853; neighbours 2 Ti at 1.88–2.01 Å, 1 Lu at 2.23 Å, 2 Na at 2.63 Å
O ×4 at 0.7072 0.9611 0.2815; neighbours 2 Ti at 1.89–2.08 Å, 1 Na at 2.34 Å, 2 Lu at 2.38–2.63 Å
Volume 106.7 Å³ per formula unit, formation energy -3198 kJ/mol

Sr3Sn2P4
Space group Cmce (No. 64), 216 atoms in the conventional cell
Cell: a = 25.025 Å, b = 12.538 Å, c = 18.627 Å
Sr ×16 at 0.4169 0.7100 0.3684; neighbours 6 P at 2.98–3.12 Å, 3 Sn at 3.62–3.69 Å, 9 Sr at 4.16–4.85 Å
Sr ×8 at 0.0000 0.9354 0.2712; neighbours 6 P at 3.06–3.20 Å, 4 Sn at 3.85–4.11 Å, 7 Sr at 4.23–4.41 Å
Sr ×16 at 0.1687 0.4505 0.2407; neighbours 6 P at 3.02–3.26 Å, 2 Sn at 3.59–3.71 Å, 9 Sr at 4.09–4.53 Å
Sr ×16 at 0.2560 0.7096 0.1272; neighbours 6 P at 3.06–3.27 Å, 2 Sn at 3.88–4.15 Å, 9 Sr at 4.07–4.85 Å
Sr ×4 at 0.0000 0.0000 0.0000; neighbours 6 P at 3.14–3.21 Å, 4 Sr at 4.85 Å
Sr ×8 at 0.3244 0.5000 0.5000; neighbours 6 P at 3.10 Å, 2 Sn at 3.72 Å, 9 Sr at 4.07–4.67 Å
Sr ×4 at 0.0000 0.5000 0.0000; neighbours 6 P at 3.08–3.14 Å, 4 Sn at 3.55 Å, 8 Sr at 4.16–4.39 Å
Sn ×16 at 0.4146 0.3502 0.8219; neighbours 3 P at 2.49–2.56 Å, 1 Sn at 2.74 Å, 4 Sr at 3.59–4.15 Å
Sn ×16 at 0.4178 0.2100 0.9349; neighbours 3 P at 2.47–2.56 Å, 1 Sn at 2.74 Å, 4 Sr at 3.55–4.11 Å
Sn ×16 at 0.3382 0.5652 0.9396; neighbours 3 P at 2.46–2.56 Å, 1 Sn at 2.78 Å, 3 Sr at 3.69–3.88 Å
P ×16 at 0.2541 0.9595 0.3735; neighbours 1 Sn at 2.46 Å, 5 Sr at 3.02–3.14 Å
P ×16 at 0.0770 0.5418 0.6352; neighbours 2 Sn at 2.54–2.56 Å, 4 Sr at 3.12–3.26 Å
P ×16 at 0.4131 0.4716 0.3843; neighbours 1 Sn at 2.47 Å, 5 Sr at 3.00–3.11 Å
P ×16 at 0.3346 0.2538 0.5099; neighbours 2 Sn at 2.55 Å, 4 Sr at 3.10–3.27 Å
P ×8 at 0.5000 0.2501 0.0124; neighbours 2 Sn at 2.56 Å, 4 Sr at 3.08–3.14 Å
P ×8 at 0.5000 0.3151 0.7497; neighbours 2 Sn at 2.56 Å, 4 Sr at 3.04–3.17 Å
P ×16 at 0.1645 0.3000 0.7517; neighbours 1 Sn at 2.49 Å, 5 Sr at 2.98–3.22 Å
Volume 243.5 Å³ per formula unit, formation energy -795 kJ/mol

MgSi2O5
Space group Pbam (No. 55), 32 atoms in the conventional cell
Cell: a = 6.862 Å, b = 7.599 Å, c = 5.286 Å
Mg ×4 at 0.8492 0.1573 0.0000; neighbours 8 O at 2.10–2.54 Å
Si ×4 at 0.8860 0.8535 0.5000; neighbours 5 O at 1.68–1.76 Å
Si ×4 at 0.5000 0.0000 0.7550; neighbours 6 O at 1.74–1.81 Å, 1 Si at 2.59 Å
O ×8 at 0.8823 0.7032 0.7384; neighbours 2 Si at 1.70–1.74 Å, 2 Mg at 2.14–2.54 Å
O ×4 at 0.0000 0.0000 0.7122; neighbours 2 Si at 1.76 Å, 2 Mg at 2.19 Å
O ×4 at 0.3464 0.0665 0.0000; neighbours 2 Si at 1.74 Å, 2 Mg at 2.10–2.17 Å
O ×4 at 0.6538 0.9227 0.5000; neighbours 3 Si at 1.68–1.81 Å
Volume 68.9 Å³ per formula unit, formation energy -2374 kJ/mol

Rb4Hg5Te13
Space group Pnma (No. 62), 88 atoms in the conventional cell
Cell: a = 9.758 Å, b = 9.027 Å, c = 34.432 Å
Rb ×8 at 0.7116 0.9932 0.9838; neighbours 10 Te at 3.61–4.03 Å, 1 Hg at 3.86 Å, 3 Rb at 4.28–4.64 Å
Rb ×4 at 0.0824 0.7500 0.8445; neighbours 7 Te at 3.61–3.80 Å, 3 Hg at 3.77–3.84 Å
Rb ×4 at 0.5913 0.2500 0.7525; neighbours 9 Te at 3.70–4.25 Å, 2 Hg at 4.07 Å, 2 Rb at 4.88 Å
Hg ×4 at 0.4410 0.7500 0.8040; neighbours 4 Te at 2.76–3.31 Å, 1 Rb at 3.77 Å
Hg ×8 at 0.2948 0.0262 0.9042; neighbours 4 Te at 2.79–2.94 Å, 2 Rb at 3.84–3.86 Å
Hg ×8 at 0.6321 0.0139 0.8526; neighbours 4 Te at 2.78–2.90 Å, 1 Rb at 4.07 Å
Te ×8 at 0.3630 0.0327 0.8253; neighbours 3 Hg at 2.76–2.80 Å, 3 Rb at 3.80–4.25 Å
Te ×4 at 0.4396 0.2500 0.9436; neighbours 2 Hg at 2.81 Å, 1 Te at 3.18 Å, 4 Rb at 3.64–3.79 Å
Te ×4 at 0.6598 0.7500 0.9001; neighbours 1 Te at 2.75 Å, 2 Hg at 2.90 Å, 2 Rb at 3.66 Å
Te ×4 at 0.4083 0.7500 0.9362; neighbours 1 Te at 2.75 Å, 2 Hg at 2.94 Å, 4 Rb at 3.79–4.03 Å
Te ×4 at 0.7248 0.2500 0.8987; neighbours 2 Hg at 2.81 Å, 2 Te at 2.90–3.18 Å, 2 Rb at 3.74 Å
Te ×4 at 0.9700 0.2500 0.8511; neighbours 3 Te at 2.90–3.20 Å, 1 Rb at 3.76 Å
Te ×4 at 0.6904 0.7500 0.7608; neighbours 2 Hg at 2.85–3.31 Å, 2 Te at 2.94 Å, 1 Rb at 3.78 Å
Te ×8 at 0.8403 0.9945 0.7980; neighbours 1 Hg at 2.78 Å, 2 Te at 2.94–3.20 Å, 3 Rb at 3.61–3.79 Å
Te ×4 at 0.0309 0.7500 0.9771; neighbours 2 Te at 2.79 Å, 4 Rb at 3.67–3.82 Å
Te ×8 at 0.0224 0.9934 0.9270; neighbours 1 Hg at 2.79 Å, 1 Te at 2.79 Å, 3 Rb at 3.61–4.02 Å
Volume 758.3 Å³ per formula unit, formation energy -1023 kJ/mol

K3CrC6N6
Space group Pbcn (No. 60), 64 atoms in the conventional cell
Cell: a = 10.569 Å, b = 8.433 Å, c = 13.467 Å
K ×8 at 0.2588 0.8751 0.4984; neighbours 6 N at 2.82–3.22 Å
K ×4 at 0.0000 0.3723 0.7500; neighbours 6 N at 2.76–3.00 Å
Cr ×4 at 0.0000 0.8759 0.7500; neighbours 6 C at 2.06 Å
C ×8 at 0.9431 0.9525 0.3504; neighbours 1 N at 1.17 Å, 1 Cr at 2.07 Å
C ×8 at 0.5581 0.2017 0.8478; neighbours 1 N at 1.17 Å, 1 Cr at 2.07 Å
C ×8 at 0.6769 0.6245 0.1855; neighbours 1 N at 1.17 Å, 1 Cr at 2.06 Å
N ×8 at 0.5928 0.0999 0.8997; neighbours 1 C at 1.17 Å, 3 K at 2.82–3.22 Å
N ×8 at 0.0903 0.1450 0.5941; neighbours 1 C at 1.17 Å, 3 K at 2.82–3.16 Å
N ×8 at 0.7248 0.8745 0.6461; neighbours 1 C at 1.17 Å, 3 K at 2.76–2.89 Å
Volume 300.1 Å³ per formula unit, formation energy -331 kJ/mol

MgDy2Ge2
Space group P4/mbm (No. 127), 10 atoms in the conventional cell
Cell: a = 7.209 Å, c = 4.204 Å
Dy ×4 at 0.6766 0.8234 0.5000; neighbours 6 Ge at 2.93–3.04 Å, 4 Mg at 3.39 Å, 7 Dy at 3.60–4.20 Å
Mg ×2 at 0.5000 0.5000 0.0000; neighbours 4 Ge at 2.86 Å, 8 Dy at 3.39 Å
Ge ×4 at 0.6237 0.1237 0.0000; neighbours 1 Ge at 2.52 Å, 2 Mg at 2.86 Å, 6 Dy at 2.93–3.04 Å
Volume 109.3 Å³ per formula unit, formation energy -418 kJ/mol

Y2SiGe2S5O24
Space group P1 (No. 1), 102 atoms in the conventional cell
Cell: a = 8.338 Å, b = 8.415 Å, c = 22.012 Å, α = 92.22 °, β = 90.46 °, γ = 118.37 °
Y: neighbours 6 to 8 O at 2.07–3.01 Å
Si: neighbours 4 O at 1.58–1.66 Å
Ge: neighbours 4 to 6 O at 1.67–1.95 Å
S: neighbours 4 O at 1.41–1.55 Å
O: neighbours 0 to 1 S at 1.41–1.55 Å, 0 to 2 Y at 2.07–3.01 Å, 0 to 1 Ge at 1.67–1.95 Å, 0 to 1 Si at 1.58–1.66 Å
Volume 452.4 Å³ per formula unit, formation energy -6871 kJ/mol


# Crystal structures of MgEr2V2O8 (±2 kcal/mol)

a) C2, 167.8 Å³ per formula unit, energy above the lowest 2.4 kcal/mol; a = 6.365 Å, b = 10.086 Å, c = 6.111 Å, β = 121.2 °
   Er: 8 O at 2.22–2.54 Å
   Mg: 4 O at 1.92–1.95 Å
   V: 4 O at 1.73–1.89 Å
   O: 1 V at 1.73–1.89 Å, 0 to 1 Mg at 1.92–1.95 Å, 2 Er at 2.22–2.54 Å
b) C2, 164.2 Å³ per formula unit, energy above the lowest 0.0 kcal/mol; a = 9.420 Å, b = 7.051 Å, c = 6.354 Å, β = 128.9 °
   Er: 8 O at 2.24–2.93 Å
   Mg: 6 O at 1.94–2.33 Å
   V: 4 O at 1.72–1.87 Å
   O: 1 V at 1.72–1.87 Å, 0 to 1 Mg at 1.94–2.33 Å, 2 Er at 2.24–2.93 Å


# Crystal structures of Er2W3O12 (±7 meV/atom)

a) Pbcn, 349.7 Å³ per formula unit, relative energy 41 meV/atom
   Er: 6 O at 2.21–2.25 Å
   W: 4 O at 1.77 Å
   O: 1 W at 1.77 Å, 1 Er at 2.21–2.25 Å

b) C2/c, 223.3 Å³ per formula unit, relative energy 0 meV/atom
   Er: 8 O at 2.28–2.40 Å
   W: 5 to 6 O at 1.74–2.83 Å
   O: 1 to 2 W at 1.74–2.83 Å, 1 to 2 Er at 2.28–2.40 Å


# Crystal structures of Er2WO6 (±6 kJ/mol)

a) Pbca, 113.1 Å³ per formula unit, energy above the lowest 8.2 kJ/mol
   Er: 7 O at 2.20–2.53 Å
   W: 6 O at 1.79–2.17 Å
   O: 2 to 4 Er at 2.20–2.53 Å, 0 to 2 W at 1.79–2.17 Å
b) P2_12_12_1, 114.1 Å³ per formula unit, energy above the lowest 18.7 kJ/mol
   Er: 7 to 8 O at 2.21–3.15 Å
   W: 6 O at 1.84–2.01 Å
   O: 1 W at 1.84–2.01 Å, 2 to 3 Er at 2.21–3.15 Å
c) P2/c, 109.1 Å³ per formula unit, energy above the lowest 0.0 kJ/mol
   Er: 8 O at 2.22–3.15 Å
   W: 6 O at 1.83–2.07 Å
   O: 1 W at 1.83–2.07 Å, 2 to 3 Er at 2.22–3.15 Å